Lowest-energy products of mixtures of solids, 0 K (computed, machine-learned potential)

3 Rb2S + 2 Gd → 5 Rb + GdS + RbGdS2   -2.19 ± 0.4 eV
2 PtCl2 + Tc → 2 Pt + TcCl4   -1.29 ± 0.14 eV
PrI3 + Ta: no products of lower energy found
MnF4 + CF4: no products of lower energy found

MgCl2 + PrCl3: no products of lower energy found
SiS2 + Er2S3: no products of lower energy found

ScCl3 + Nd → Sc + NdCl3
Formation energies (eV): ScCl3 -9.856; Nd 0.000; Sc 0.000; NdCl3 -10.754.
ΔE = 1×(0.000) + 1×(-10.754) − 1×(-9.856) − 1×(0.000) ≈ -0.90 ± 0.1 eV

2 CuF2 + U → 2 Cu + UF4
Formation energies (eV): CuF2 -5.60; U 0.00; Cu 0.00; UF4 -19.91.
ΔE = 2×(0.00) + 1×(-19.91) − 2×(-5.60) − 1×(0.00) = -8.71 ± 0.14 eV

4 PBr3 + 7 Fe → 6 FeBr2 + FeP4
Formation energies (eV): PBr3 -1.6384; Fe 0.0000; FeBr2 -2.4261; FeP4 -1.9510.
ΔE = 6×(-2.4261) + 1×(-1.9510) − 4×(-1.6384) − 7×(0.0000) ≈ -9.95 ± 0.5 eV

PuO2 + Cr: no products of lower energy found

Np2Se5 + 5 Ca → 2 Np + 5 CaSe
Formation energies (eV): Np2Se5 -9.85; Ca 0.00; Np 0.00; CaSe -4.63.
ΔE = 2×(0.00) + 5×(-4.63) − 1×(-9.85) − 5×(0.00) = -13.30 ± 0.5 eV

YCl3 + MoCl6: no products of lower energy found

MgS + Gd → Mg + GdS
Formation energies (eV): MgS -3.49; Gd 0.00; Mg 0.00; GdS -4.59.
ΔE = 1×(0.00) + 1×(-4.59) − 1×(-3.49) − 1×(0.00) = -1.10 ± 0.1 eV

3 HfF4 + 4 Pr → 3 Hf + 4 PrF3
Formation energies (eV): HfF4 -20.12; Pr 0.00; Hf 0.00; PrF3 -17.62.
ΔE = 3×(0.00) + 4×(-17.62) − 3×(-20.12) − 4×(0.00) = -10.12 ± 0.4 eV

BeTe + MoTe2: no products of lower energy found
Rb2Se + Mn: no products of lower energy found
4 Rb2O + 2 Ti = 6 Rb + TiO + Rb2TiO3   -7.84 ± 0.3 eV
USe3 + CaSe: no products of lower energy found
TaBr5 + Ru: no products of lower energy found
3 AsCl5 + 5 Lu = 3 As + 5 LuCl3   -38.76 ± 0.5 eV
Li2O + Ta: no products of lower energy found
ZrCl4 + 4 Na = Zr + 4 NaCl   -6.87 ± 0.18 eV
GdBr3 + Zr: no products of lower energy found
2 HI + Hg2I2 = H2 + 2 HgI2   -0.99 ± 0.4 eV

GeSe2 + Gd2Se3: no products of lower energy found
SnCl4 + 5 Pd → 2 PdCl2 + Pd3Sn   -10 ± 5 kcal/mol
TlI + Bi: no products of lower energy found
CeO2 + W: no products of lower energy found

PtF4 + Tc -> Pt + TcF4   -90 ± 3 kcal/mol
MoO3 + Re2O7: no products of lower energy found
NdCl3 + Ti: no products of lower energy found
UTe3 + 3 Sr -> U + 3 SrTe   -202 ± 6 kcal/mol
SbCl3 + Bi: no products of lower energy found
ThF4 + 4 Li -> Th + 4 LiF   -87 ± 4 kcal/mol
SiBr4 + AgBr: no products of lower energy found
Yb2S3 + CdS: no products of lower energy found